Relaxed crystal structures (calculated, ±0.05 eV per atom)

### K4In9Si14
Space group Ama2 (No. 40), 108 atoms in the conventional cell
Cell: a = 10.802 Å, b = 15.661 Å, c = 15.632 Å
K ×4; neighbours 11 Si at 3.55–3.89 Å, 9 In at 3.86–4.16 Å
K ×4; neighbours 10 Si at 3.53–3.86 Å, 10 In at 3.85–4.25 Å
K ×4; neighbours 11 Si at 3.51–3.91 Å, 9 In at 3.90–4.12 Å
K ×4; neighbours 8 In at 3.34–3.37 Å, 12 Si at 3.57–3.88 Å
In ×8; neighbours 3 Si at 2.62–2.65 Å, 1 In at 2.84 Å, 4 K at 3.34–4.18 Å
In ×8; neighbours 3 Si at 2.62–2.63 Å, 1 In at 2.76 Å, 4 K at 3.37–4.20 Å
In ×8; neighbours 3 Si at 2.62–2.63 Å, 1 In at 2.80 Å, 4 K at 3.36–4.25 Å
In ×8; neighbours 3 Si at 2.61–2.66 Å, 1 In at 2.80 Å, 4 K at 3.34–4.15 Å
In ×4; neighbours 4 Si at 2.63 Å, 4 K at 3.85–3.90 Å
Si ×8; neighbours 2 Si at 2.39–2.42 Å, 2 In at 2.65 Å, 3 K at 3.58–3.81 Å
Si ×8; neighbours 1 Si at 2.36 Å, 3 In at 2.62–2.64 Å, 3 K at 3.51–3.57 Å
Si ×4; neighbours 1 Si at 2.38 Å, 3 In at 2.63 Å, 3 K at 3.55–3.67 Å
Si ×8; neighbours 2 Si at 2.38–2.40 Å, 2 In at 2.63 Å, 3 K at 3.56–3.88 Å
Si ×8; neighbours 2 Si at 2.36–2.43 Å, 2 In at 2.63 Å, 3 K at 3.55–3.70 Å
Si ×4; neighbours 2 Si at 2.36–2.42 Å, 2 In at 2.62 Å, 3 K at 3.56–3.81 Å
Si ×4; neighbours 2 Si at 2.38–2.44 Å, 2 In at 2.63 Å, 3 K at 3.59–3.82 Å
Si ×4; neighbours 1 Si at 2.36 Å, 3 In at 2.61 Å, 3 K at 3.53–3.65 Å
Si ×4; neighbours 4 Si at 2.40 Å, 4 K at 3.89–3.91 Å
Si ×4; neighbours 4 Si at 2.42 Å, 4 K at 3.86–3.89 Å
Volume 661.1 Å³ per formula unit, formation energy 2.50 eV per formula unit

---

### Nb2MoRe
Space group Immm (No. 71), 8 atoms in the conventional cell
Cell: a = 3.189 Å, b = 4.533 Å, c = 8.984 Å
Nb ×4; neighbours 4 Re at 2.75–3.19 Å, 4 Mo at 2.76–3.19 Å, 6 Nb at 2.77–3.19 Å
Re ×2; neighbours 8 Nb at 2.75–3.19 Å, 4 Mo at 2.77 Å, 2 Re at 3.19 Å
Mo ×2; neighbours 8 Nb at 2.76–3.19 Å, 4 Re at 2.77 Å, 2 Mo at 3.19 Å
Volume 64.9 Å³ per formula unit, formation energy -0.64 eV per formula unit